Relaxed crystal structures (computed, from a machine-learned potential, ±0.05 eV per atom)

CaH16O10
Space group P2/c (No. 13), 54 atoms in the conventional cell
Cell: a = 6.165 Å, b = 6.141 Å, c = 10.834 Å, β = 90.55 °
Ca ×2 at 0.0000 0.9910 0.7500; neighbours 8 O at 2.47 Å
H ×4 at 0.2669 0.3675 0.6490; neighbours 1 O at 1.00 Å
H ×4 at 0.0252 0.4325 0.6337; neighbours 1 O at 0.98 Å
H ×4 at 0.7185 0.6125 0.6476; neighbours 1 O at 1.00 Å
H ×4 at 0.8637 0.6991 0.5395; neighbours 1 O at 0.98 Å
H ×4 at 0.5601 0.0222 0.6349; neighbours 1 O at 0.98 Å
H ×4 at 0.6187 0.2660 0.6494; neighbours 1 O at 1.00 Å
H ×4 at 0.3722 0.7185 0.6468; neighbours 1 O at 1.00 Å
H ×4 at 0.2953 0.8665 0.5366; neighbours 1 O at 0.98 Å
O ×4 at 0.4953 0.4903 0.6813; neighbours 1 O at 1.49 Å
O ×4 at 0.1215 0.3065 0.6267; neighbours 2 H at 0.98–1.00 Å, 1 Ca at 2.47 Å
O ×4 at 0.8632 0.6778 0.6290; neighbours 2 H at 0.98–1.00 Å, 1 Ca at 2.47 Å
O ×4 at 0.6837 0.1212 0.6288; neighbours 2 H at 0.98–1.00 Å, 1 Ca at 2.47 Å
O ×4 at 0.3098 0.8644 0.6266; neighbours 2 H at 0.98–1.00 Å, 1 Ca at 2.47 Å
Volume 205.1 Å³ per formula unit, formation energy -33.67 eV per formula unit

---

CaU4O17
Space group P1 (No. 1), 44 atoms in the conventional cell
Cell: a = 7.771 Å, b = 8.253 Å, c = 11.321 Å, α = 98.63 °, β = 95.19 °, γ = 102.66 °
Ca ×1 at 0.8960 0.8909 0.7464; neighbours 7 O at 2.33–2.59 Å
Ca ×1 at 0.1029 0.0675 0.2607; neighbours 8 O at 2.37–3.11 Å
U ×1 at 0.5156 0.5765 0.8803; neighbours 6 O at 1.83–2.40 Å
U ×1 at 0.4946 0.3906 0.1349; neighbours 6 O at 1.82–2.39 Å
U ×1 at 0.4352 0.9807 0.8453; neighbours 7 O at 1.82–3.01 Å
U ×1 at 0.5722 0.9852 0.1670; neighbours 7 O at 1.81–2.91 Å
U ×1 at 0.1802 0.6736 0.5885; neighbours 7 O at 1.78–2.44 Å
U ×1 at 0.8455 0.3100 0.4223; neighbours 7 O at 1.80–2.48 Å
U ×1 at 0.1987 0.1476 0.5908; neighbours 7 O at 1.82–2.49 Å
U ×1 at 0.8049 0.7966 0.4194; neighbours 7 O at 1.83–2.46 Å
O ×1 at 0.1035 0.3844 0.5552; neighbours 3 U at 2.29–2.31 Å
O ×1 at 0.9098 0.5778 0.4513; neighbours 3 U at 2.12–2.40 Å
O ×1 at 0.5030 0.8146 0.9872; neighbours 3 U at 2.17–2.36 Å
O ×1 at 0.5021 0.1488 0.0326; neighbours 3 U at 2.17–2.30 Å
O ×1 at 0.0324 0.6673 0.7035; neighbours 1 U at 1.81 Å, 1 Ca at 2.33 Å
O ×1 at 0.9885 0.3102 0.3032; neighbours 1 U at 1.82 Å, 1 Ca at 2.37 Å
O ×1 at 0.6692 0.0139 0.8210; neighbours 1 U at 1.83 Å, 1 Ca at 2.38 Å
O ×1 at 0.3446 0.9522 0.2028; neighbours 1 U at 1.82 Å, 1 Ca at 2.38 Å
O ×1 at 0.0415 0.8808 0.5547; neighbours 3 U at 2.19–2.27 Å, 1 Ca at 2.53 Å
O ×1 at 0.9458 0.0765 0.4365; neighbours 3 U at 2.25–2.41 Å, 1 Ca at 2.43 Å
O ×1 at 0.2048 0.9521 0.8734; neighbours 1 U at 1.82 Å, 1 Ca at 2.59 Å
O ×1 at 0.8028 0.0090 0.1423; neighbours 1 U at 1.81 Å, 1 Ca at 2.49 Å
O ×1 at 0.3032 0.1414 0.4534; neighbours 1 U at 1.82 Å, 1 Ca at 2.47 Å
O ×1 at 0.6944 0.8002 0.5551; neighbours 1 U at 1.83 Å, 1 Ca at 2.47 Å
O ×1 at 0.7231 0.6685 0.8259; neighbours 1 U at 1.83 Å, 1 Ca at 2.37 Å
O ×1 at 0.2903 0.3056 0.1951; neighbours 1 U at 1.82 Å, 1 Ca at 2.43 Å
O ×1 at 0.0757 0.1554 0.7205; neighbours 1 U at 1.82 Å, 1 Ca at 2.39 Å
O ×1 at 0.9242 0.7937 0.2872; neighbours 1 U at 1.83 Å, 1 Ca at 2.45 Å
O ×1 at 0.3417 0.4640 0.9653; neighbours 2 U at 1.89–2.39 Å
O ×1 at 0.6685 0.4985 0.0484; neighbours 2 U at 1.88–2.40 Å
O ×1 at 0.3118 0.6714 0.4672; neighbours 1 U at 1.78 Å
O ×1 at 0.6998 0.3119 0.5367; neighbours 1 U at 1.80 Å
O ×1 at 0.8171 0.3543 0.7982; neighbours 1 O at 1.20 Å
O ×1 at 0.0781 0.6527 0.0716; neighbours 1 O at 1.21 Å
O ×1 at 0.3839 0.6910 0.7575; neighbours 3 U at 2.11–2.38 Å
O ×1 at 0.6308 0.2762 0.2564; neighbours 3 U at 2.11–2.39 Å
O ×1 at 0.4286 0.3076 0.7598; neighbours 3 U at 2.35–3.01 Å
O ×1 at 0.5700 0.6678 0.2493; neighbours 3 U at 2.37–2.91 Å
O ×1 at 0.3457 0.9653 0.6600; neighbours 3 U at 2.13–2.44 Å
O ×1 at 0.6747 0.0129 0.3653; neighbours 3 U at 2.27–2.48 Å
O ×1 at 0.9471 0.2798 0.0353; neighbours 1 O at 1.21 Å
O ×1 at 0.0158 0.1748 0.9865; neighbours 1 O at 1.21 Å
O ×1 at 0.9650 0.4330 0.8401; neighbours 1 O at 1.20 Å
O ×1 at 0.0168 0.7668 0.0460; neighbours 1 O at 1.21 Å, 1 Ca at 3.11 Å
Volume 347.3 Å³ per formula unit, formation energy -55.47 eV per formula unit

---

KSrB3H12
Space group Pna2_1 (No. 33), 68 atoms in the conventional cell
Cell: a = 8.057 Å, b = 7.972 Å, c = 11.135 Å
K ×4 at 0.0263 0.9917 0.7310; neighbours 11 H at 2.62–3.15 Å, 6 B at 3.14–3.55 Å
Sr ×4 at 0.4691 0.0045 0.5005; neighbours 14 H at 2.43–3.09 Å, 6 B at 2.89–3.03 Å
B ×4 at 0.9386 0.3940 0.7623; neighbours 4 H at 1.22 Å, 2 Sr at 2.89–3.03 Å, 2 K at 3.30–3.46 Å
B ×4 at 0.6523 0.3294 0.4536; neighbours 4 H at 1.22 Å, 2 Sr at 2.92–3.03 Å, 2 K at 3.14–3.55 Å
B ×4 at 0.2475 0.7170 0.5662; neighbours 4 H at 1.22 Å, 2 Sr at 2.95–3.00 Å, 2 K at 3.34–3.37 Å
H ×4 at 0.8418 0.4843 0.8169; neighbours 1 B at 1.22 Å, 1 Sr at 2.56 Å, 1 K at 2.72 Å
H ×4 at 0.0521 0.4803 0.7238; neighbours 1 B at 1.22 Å, 2 Sr at 2.58–3.09 Å
H ×4 at 0.9960 0.2905 0.8310; neighbours 1 B at 1.22 Å, 1 Sr at 2.56 Å, 1 K at 2.64 Å
H ×4 at 0.8642 0.3214 0.6822; neighbours 1 B at 1.22 Å, 1 Sr at 2.59 Å, 2 K at 2.98–3.15 Å
H ×4 at 0.5098 0.3021 0.4230; neighbours 1 B at 1.22 Å, 1 Sr at 2.55 Å, 1 K at 2.63 Å
H ×4 at 0.7374 0.3565 0.3647; neighbours 1 B at 1.22 Å, 1 Sr at 2.65 Å, 1 K at 2.81 Å
H ×4 at 0.6526 0.4527 0.5180; neighbours 1 B at 1.22 Å, 1 Sr at 2.58 Å, 1 K at 2.62 Å
H ×4 at 0.7114 0.2109 0.5081; neighbours 1 B at 1.22 Å, 2 Sr at 2.55–3.08 Å
H ×4 at 0.1004 0.7506 0.5741; neighbours 1 B at 1.22 Å, 1 Sr at 2.43 Å, 1 K at 2.67 Å
H ×4 at 0.3209 0.7942 0.6446; neighbours 1 B at 1.22 Å, 1 Sr at 2.61 Å, 2 K at 2.98–3.01 Å
H ×4 at 0.2696 0.5665 0.5794; neighbours 1 B at 1.22 Å, 1 Sr at 2.64 Å, 1 K at 2.71 Å
H ×4 at 0.2938 0.7555 0.4659; neighbours 1 B at 1.22 Å, 1 Sr at 2.47 Å
Volume 178.8 Å³ per formula unit, formation energy -7.21 eV per formula unit

---

Er2S3
Space group I-42d (No. 122), 80 atoms in the conventional cell
Cell: a = 8.208 Å, c = 24.539 Å
Er ×16 at 0.1401 0.2391 0.7884; neighbours 8 S at 2.68–3.16 Å
Er ×8 at 0.5000 0.5000 0.8353; neighbours 8 S at 2.70–2.98 Å
Er ×8 at 0.2500 0.8821 0.8750; neighbours 8 S at 2.72–3.04 Å
S ×16 at 0.8189 0.4356 0.8154; neighbours 6 Er at 2.70–3.16 Å
S ×16 at 0.4305 0.1842 0.8563; neighbours 5 Er at 2.69–2.94 Å
S ×16 at 0.3246 0.9211 0.9826; neighbours 5 Er at 2.68–2.98 Å
Volume 103.3 Å³ per formula unit, formation energy -11.79 eV per formula unit

---

YH5S3O13
Space group P-1 (No. 2), 44 atoms in the conventional cell
Cell: a = 6.772 Å, b = 7.824 Å, c = 9.553 Å, α = 81.09 °, β = 77.14 °, γ = 77.94 °
Y ×2 at 0.1344 0.6836 0.6958; neighbours 8 O at 2.28–2.36 Å
H ×2 at 0.0637 0.7545 0.1925; neighbours 1 O at 1.00 Å
H ×2 at 0.4244 0.1267 0.6168; neighbours 1 O at 0.99 Å
H ×2 at 0.5968 0.2070 0.1292; neighbours 1 O at 0.97 Å
H ×2 at 0.2123 0.9432 0.8640; neighbours 1 O at 0.97 Å
H ×2 at 0.4981 0.8580 0.1022; neighbours 1 O at 1.00 Å
S ×2 at 0.1986 0.8845 0.3163; neighbours 4 O at 1.44–1.54 Å
S ×2 at 0.3042 0.3266 0.4643; neighbours 4 O at 1.44–1.55 Å
S ×2 at 0.2174 0.3029 0.9543; neighbours 4 O at 1.44–1.56 Å
O ×2 at 0.0536 0.0324 0.2664; neighbours 1 S at 1.45 Å, 1 Y at 2.36 Å
O ×2 at 0.1082 0.3618 0.0908; neighbours 1 S at 1.44 Å, 1 Y at 2.35 Å
O ×2 at 0.1887 0.3124 0.3580; neighbours 1 S at 1.44 Å, 1 Y at 2.35 Å
O ×2 at 0.1178 0.1865 0.8997; neighbours 1 S at 1.45 Å
O ×2 at 0.1827 0.7269 0.2427; neighbours 1 H at 1.00 Å, 1 S at 1.54 Å
O ×2 at 0.1928 0.4515 0.5646; neighbours 1 S at 1.45 Å, 1 Y at 2.28 Å
O ×2 at 0.1544 0.8370 0.4704; neighbours 1 S at 1.44 Å, 1 Y at 2.29 Å
O ×2 at 0.3247 0.1417 0.5521; neighbours 1 H at 0.99 Å, 1 S at 1.55 Å
O ×2 at 0.2755 0.4449 0.8463; neighbours 1 S at 1.45 Å, 1 Y at 2.35 Å
O ×2 at 0.5095 0.3589 0.4003; neighbours 1 S at 1.45 Å, 1 Y at 2.35 Å
O ×2 at 0.4122 0.9083 0.2667; neighbours 1 S at 1.46 Å
O ×2 at 0.2746 0.8265 0.8373; neighbours 2 H at 0.97 Å, 1 Y at 2.34 Å
O ×2 at 0.4219 0.1884 0.9894; neighbours 1 H at 1.00 Å, 1 S at 1.56 Å
Volume 239.7 Å³ per formula unit, formation energy -38.16 eV per formula unit

---

Tl4S3
Space group P2_1/c (No. 14), 28 atoms in the conventional cell
Cell: a = 7.691 Å, b = 12.869 Å, c = 7.910 Å, β = 103.83 °
Tl ×4 at 0.8352 0.2315 0.9660; neighbours 4 S at 2.49–2.56 Å
Tl ×4 at 0.3746 0.1890 0.0909; neighbours 5 S at 2.95–3.25 Å
Tl ×4 at 0.3841 0.4429 0.2111; neighbours 4 S at 2.86–3.19 Å
Tl ×4 at 0.0556 0.5003 0.7843; neighbours 5 S at 2.90–3.55 Å
S ×4 at 0.5877 0.1407 0.4438; neighbours 6 Tl at 2.49–3.55 Å
S ×4 at 0.0481 0.2511 0.2668; neighbours 6 Tl at 2.54–3.30 Å
S ×4 at 0.7322 0.0442 0.9650; neighbours 6 Tl at 2.54–3.19 Å
Volume 190.0 Å³ per formula unit, formation energy -1.93 eV per formula unit